Mixtures of solids and their lowest-energy products at 0 K (calculated)

Pm2S3 + 2 Li → Li2S + 2 PmS
Formation energies (eV): Pm2S3 -11.80; Li 0.00; Li2S -4.63; PmS -4.79.
ΔE = 1×(-4.63) + 2×(-4.79) − 1×(-11.80) − 2×(0.00) = -2.41 ± 0.2 eV

MoO2 + TcO2: no products of lower energy found


SmI3 + PmI3: no products of lower energy found
CaO + Li2O: no products of lower energy found
Ac2S3 + 3 Er -> 2 Ac + 3 ErS   -107 ± 70 kJ/mol
IrF4 + CuF2: no products of lower energy found
3 ZnF2 + 2 Y -> 3 Zn + 2 YF3   -1151 ± 20 kJ/mol
Ce2Te3 + 6 K -> 2 Ce + 3 K2Te   -178 ± 40 kJ/mol
MoS2 + Cs2S: no products of lower energy found
TiTe2 + Sc2Te3: no products of lower energy found
Er2S3 + 3 Ca -> 2 Er + 3 CaS   -270 ± 30 kJ/mol
3 PtS + SnS2 -> 2 PtS2 + SnPtS   -14 ± 20 kJ/mol


2 NaF + Ca → 2 Na + CaF2   -19 ± 2 kcal/mol
Ho2Te3 + As2Te3 → 2 As + 2 HoTe3   -9 ± 9 kcal/mol
Sb2Te3 + As2Te3: no products of lower energy found


AcI3 + ThI4: no products of lower energy found
3 GeI4 + 4 Ga → 3 Ge + 4 GaI3   -420 ± 40 kJ/mol


Gd2Se3 + PuSe2: no products of lower energy found

BaTe + K2Te: no products of lower energy found

Rh2Se3 + 2 Ce -> 2 Rh + Ce2Se3
Formation energies (kJ/mol): Rh2Se3 -244; Ce 0; Rh 0; Ce2Se3 -1085.
ΔE = 2×(0) + 1×(-1085) − 1×(-244) − 2×(0) = -841 ± 30 kJ/mol

CdBr2 + 2 Cs -> Cd + 2 CsBr
Formation energies (kJ/mol): CdBr2 -305; Cs 0; Cd 0; CsBr -400.
ΔE = 1×(0) + 2×(-400) − 1×(-305) − 2×(0) = -495 ± 10 kJ/mol

CsF + EuF3: no products of lower energy found

HoBr3 + Hf: no products of lower energy found

2 RhBr3 + 3 Ba -> 2 Rh + 3 BaBr2
Formation energies (kJ/mol): RhBr3 -200.9; Ba 0.0; Rh 0.0; BaBr2 -747.5.
ΔE = 2×(0.0) + 3×(-747.5) − 2×(-200.9) − 3×(0.0) ≈ -1841 ± 20 kJ/mol

Li2S + Ag: no products of lower energy found


3 PtI4 + 6 Sn → 4 SnI2 + SnI4 + Pt3Sn   -185 ± 10 kcal/mol
HgS + Lu2S3: no products of lower energy found
SrBr2 + PaBr5: no products of lower energy found